TDy3 in I4/mmm (No. 139): T = Pm, Sm, Yb and Lu (computed, machine-learned potential, ±1.2 kcal/mol per atom)

| compound | a (Å) | c (Å) | T–Dy distance (Å) | energy of formation (kcal/mol) |
| --- | --- | --- | --- | --- |
| PmDy3 | 4.981 | 9.946 | 3.52 | 2 |
| SmDy3 | 4.975 | 9.942 | 3.52 | 2 |
| YbDy3 | 4.990 | 9.989 | 3.53 | 7 |
| LuDy3 | 4.938 | 9.873 | 3.49 | 4 |

Dy3R in Pnma (No. 62): R = Co, Rh and Ir (±5 kJ/mol per atom)

compound: Dy3Co, Dy3Rh, Dy3Ir
a (Å): 6.936, 7.085, 7.208
b (Å): 9.292, 9.340, 9.147
c (Å): 6.185, 6.245, 6.271
formation energy (kJ/mol): -58, -192, -213

Dy3A in Pm-3m (No. 221): A = Ho, Er, Tm and Yb (±1.2 kcal/mol per atom)

Dy3Ho: a 4.944 Å; volume per formula unit 120.9 Å³; A–Dy distance 3.50 Å; energy of formation 2 kcal/mol. Dy3Er: a 4.941 Å; volume per formula unit 120.6 Å³; A–Dy distance 3.49 Å; energy of formation 2 kcal/mol. Dy3Tm: a 4.938 Å; volume per formula unit 120.4 Å³; A–Dy distance 3.49 Å; energy of formation 2 kcal/mol. Dy3Yb: a 4.991 Å; volume per formula unit 124.3 Å³; A–Dy distance 3.53 Å; energy of formation 7 kcal/mol.

Relaxed crystal structure (±5 kJ/mol per atom)

Dy14Ag51
Space group P-6 (No. 174), 65 atoms in the conventional cell
Cell: a = 12.560 Å, c = 9.232 Å
Dy ×3 at 0.7996 0.8058 0.0000; neighbours 14 Ag at 3.07–3.38 Å, 3 Dy at 3.97–4.29 Å
Dy ×3 at 0.8628 0.5259 0.0000; neighbours 14 Ag at 3.06–3.26 Å, 3 Dy at 3.97–4.23 Å
Dy ×3 at 0.4457 0.0481 0.5000; neighbours 15 Ag at 3.07–4.09 Å, 2 Dy at 4.35–4.41 Å
Dy ×3 at 0.2186 0.2664 0.5000; neighbours 16 Ag at 2.95–4.15 Å, 2 Dy at 4.35–4.41 Å
Dy ×2 at 0.3333 0.6667 0.8079; neighbours 15 Ag at 3.02–3.26 Å, 1 Dy at 3.55 Å
Ag ×6 at 0.8240 0.7820 0.6533; neighbours 8 Ag at 2.75–3.55 Å, 4 Dy at 3.15–3.24 Å
Ag ×6 at 0.8359 0.5514 0.6518; neighbours 8 Ag at 2.76–3.59 Å, 4 Dy at 3.12–3.27 Å
Ag ×1 at 0.0000 0.0000 0.5000; neighbours 8 Ag at 2.78–2.89 Å, 3 Dy at 3.09 Å
Ag ×1 at 0.6667 0.3333 0.5000; neighbours 8 Ag at 2.77–2.86 Å, 3 Dy at 3.25 Å
Ag ×2 at 0.0000 0.0000 0.8008; neighbours 7 Ag at 2.78–2.87 Å, 6 Dy at 3.09–4.15 Å
Ag ×2 at 0.6667 0.3333 0.8003; neighbours 7 Ag at 2.77–2.90 Å, 3 Dy at 3.06 Å
Ag ×6 at 0.4374 0.1033 0.8318; neighbours 8 Ag at 2.76–3.59 Å, 4 Dy at 3.07–3.15 Å
Ag ×6 at 0.2286 0.2253 0.8329; neighbours 8 Ag at 2.77–3.55 Å, 4 Dy at 3.07–3.13 Å
Ag ×6 at 0.5279 0.9376 0.7417; neighbours 8 Ag at 2.76–3.00 Å, 4 Dy at 3.07–3.35 Å
Ag ×6 at 0.1470 0.4051 0.7297; neighbours 8 Ag at 2.75–3.06 Å, 4 Dy at 3.02–3.38 Å
Ag ×3 at 0.3906 0.9029 0.0000; neighbours 8 Ag at 2.69–2.89 Å, 4 Dy at 3.19–3.21 Å
Ag ×3 at 0.2740 0.4265 0.0000; neighbours 8 Ag at 2.69–2.90 Å, 4 Dy at 3.13–3.25 Å
Ag ×3 at 0.4643 0.7880 0.5000; neighbours 6 Ag at 2.75–2.91 Å, 5 Dy at 2.95–4.09 Å
Volume 1261.3 Å³ per formula unit, formation energy -1355 kJ/mol

Crystal structures of AgDySe2 (±0.6 kcal/mol)

A) P2_12_12_1, 97.4 Å³ per formula unit, relative energy 0.0 kcal/mol; a = 4.229 Å, b = 6.734 Å, c = 13.684 Å
   Dy (0.275, 0.204, 0.128): 6 Se at 2.82–2.88 Å
   Ag (0.499, 0.205, 0.375): 4 Se at 2.70 Å
   Se (0.774, 0.408, 0.227): 2 Ag at 2.70 Å, 3 Dy at 2.82–2.86 Å
   Se (0.769, 0.009, 0.026): 2 Ag at 2.70 Å, 3 Dy at 2.84–2.88 Å
B) I4_1md, 96.5 Å³ per formula unit, relative energy 2.2 kcal/mol; a = 5.631 Å, c = 12.179 Å
   Dy (0.500, 0.000, 0.747): 6 Se at 2.82–2.87 Å
   Ag (0.000, 0.500, 0.716): 5 Se at 2.82–2.88 Å
   Se (0.500, 0.000, 0.515): 3 Dy at 2.82 Å, 2 Ag at 2.88 Å
   Se (0.500, 0.000, 0.983): 3 Dy at 2.82–2.87 Å, 3 Ag at 2.82–2.84 Å

Crystal structures of DyAgTe2

A) P3m1, 123.7 Å³ per formula unit, relative energy 2.8 kcal/mol; a = 4.436 Å, c = 7.260 Å
   Dy (0.000, 0.000, 0.014): 6 Te at 3.02–3.12 Å, 3 Ag at 3.89 Å, 6 Dy at 4.44 Å
   Ag (0.333, 0.667, 0.611): 4 Te at 2.73–2.80 Å, 3 Dy at 3.89 Å
   Te (0.333, 0.667, 0.236): 1 Ag at 2.73 Å, 3 Dy at 3.02 Å
   Te (0.667, 0.333, 0.769): 3 Ag at 2.80 Å, 3 Dy at 3.12 Å

B) P-42_1m, 114.8 Å³ per formula unit, relative energy 0.0 kcal/mol; a = 7.066 Å, c = 4.599 Å
   Dy (0.500, 0.000, 0.802): 6 Te at 3.00–3.11 Å, 4 Ag at 3.65 Å, 2 Dy at 4.60 Å
   Ag (0.000, 0.000, 0.000): 4 Te at 2.87 Å, 4 Dy at 3.65 Å
   Te (0.203, 0.297, 0.710): 2 Ag at 2.87 Å, 3 Dy at 3.00–3.11 Å